## Crystal structure (computed, ±0.03 eV/atom)

### LiZn4Sn4O8
Space group P1 (No. 1), 17 atoms in the conventional cell
Cell: a = 3.322 Å, b = 8.404 Å, c = 9.380 Å, α = 79.78 °, β = 82.36 °, γ = 82.99 °
Li ×1; neighbours 3 O at 1.85–1.95 Å
Zn ×1; neighbours 4 O at 1.98–2.02 Å
Zn ×1; neighbours 4 O at 1.92–2.07 Å
Zn ×1; neighbours 4 O at 1.97–2.01 Å
Zn ×1; neighbours 4 O at 1.88–2.02 Å
Sn ×1; neighbours 2 O at 2.18–2.20 Å
Sn ×1; neighbours 4 O at 2.12–2.37 Å
Sn ×1; neighbours 4 O at 2.14–2.31 Å
Sn ×1; neighbours 3 O at 2.11–2.25 Å
O ×1; neighbours 1 Li at 1.95 Å, 1 Zn at 2.07 Å, 2 Sn at 2.11–2.15 Å
O ×1; neighbours 2 Zn at 1.98–2.02 Å, 2 Sn at 2.12–2.27 Å
O ×1; neighbours 2 Zn at 1.98–2.01 Å, 2 Sn at 2.15–2.37 Å
O ×1; neighbours 1 Li at 1.85 Å, 1 Zn at 2.01 Å, 2 Sn at 2.18–2.20 Å
O ×1; neighbours 1 Li at 1.87 Å, 3 Zn at 1.88–1.97 Å
O ×1; neighbours 2 Zn at 1.98–2.02 Å, 2 Sn at 2.14–2.30 Å
O ×1; neighbours 3 Zn at 1.97–2.02 Å, 1 Sn at 2.25 Å
O ×1; neighbours 2 Zn at 1.92–2.01 Å, 2 Sn at 2.14–2.31 Å
Volume 254.1 Å³ per formula unit, formation energy -1.464 eV/atom

* * *

## Crystal structures (±0.07 eV per atom)

### GdS2
Space group P2_1/c (No. 14), 12 atoms in the conventional cell
Cell: a = 7.888 Å, b = 3.915 Å, c = 7.823 Å, β = 90.05 °
Gd ×4; neighbours 9 S at 2.77–3.06 Å
S ×4; neighbours 1 S at 2.14 Å, 4 Gd at 2.78–3.06 Å
S ×4; neighbours 5 Gd at 2.77–3.01 Å
Volume 60.4 Å³ per formula unit, formation energy -6.08 eV per formula unit

### Li7MoN4
Space group Pa-3 (No. 205), 96 atoms in the conventional cell
Cell: a = 9.682 Å
Li ×8; neighbours 4 N at 2.09–2.15 Å
Li ×24; neighbours 4 N at 2.09–2.17 Å
Li ×24; neighbours 4 N at 2.07–2.20 Å
Mo ×8; neighbours 4 N at 1.91–1.93 Å
N ×8; neighbours 1 Mo at 1.91 Å, 7 Li at 2.09–2.20 Å
N ×24; neighbours 1 Mo at 1.93 Å, 7 Li at 2.07–2.17 Å
Volume 113.4 Å³ per formula unit, formation energy -7.25 eV per formula unit
Same arrangement of atoms: Li7IrN4, Li7VN4, Li7TaN4, Li7OsN4

### Na2Ca2Si3O9
Space group C2 (No. 5), 192 atoms in the conventional cell
Cell: a = 18.095 Å, b = 10.405 Å, c = 13.137 Å, β = 90.18 °
Na ×4; neighbours 8 O at 2.36–2.87 Å
Na ×4; neighbours 8 O at 2.32–2.91 Å
Na ×4; neighbours 8 O at 2.37–2.85 Å
Na ×4; neighbours 6 O at 2.26–2.99 Å
Na ×4; neighbours 5 O at 2.28–2.74 Å
Na ×4; neighbours 7 O at 2.32–2.78 Å
Ca ×4; neighbours 6 O at 2.29–2.40 Å
Ca ×2; neighbours 6 O at 2.32–2.35 Å
Ca ×4; neighbours 7 O at 2.29–2.76 Å
Ca ×2; neighbours 7 O at 2.33–2.79 Å
Ca ×4; neighbours 6 O at 2.25–2.68 Å
Ca ×4; neighbours 7 O at 2.26–3.02 Å
Ca ×4; neighbours 7 O at 2.25–3.02 Å
Si ×4; neighbours 4 O at 1.60–1.67 Å
Si ×4; neighbours 4 O at 1.60–1.65 Å
Si ×4; neighbours 4 O at 1.60–1.67 Å
Si ×4; neighbours 4 O at 1.58–1.66 Å
Si ×4; neighbours 4 O at 1.59–1.65 Å
Si ×4; neighbours 4 O at 1.58–1.65 Å
Si ×4; neighbours 4 O at 1.59–1.65 Å
Si ×4; neighbours 4 O at 1.59–1.64 Å
Si ×4; neighbours 4 O at 1.58–1.65 Å
O ×4; neighbours 2 Si at 1.65–1.67 Å, 1 Ca at 2.39 Å, 1 Na at 2.76 Å
O ×4; neighbours 2 Si at 1.64 Å, 2 Na at 2.38–2.73 Å
O ×4; neighbours 2 Si at 1.65 Å, 1 Ca at 2.40 Å, 1 Na at 2.73 Å
O ×4; neighbours 1 Si at 1.60 Å, 3 Ca at 2.33–2.58 Å
O ×4; neighbours 1 Si at 1.61 Å, 3 Ca at 2.33–2.68 Å, 1 Na at 2.62 Å
O ×4; neighbours 1 Si at 1.61 Å, 3 Ca at 2.31–2.57 Å, 1 Na at 2.99 Å
O ×4; neighbours 1 Si at 1.58 Å, 1 Ca at 2.25 Å, 2 Na at 2.34–2.43 Å
O ×4; neighbours 1 Si at 1.59 Å, 1 Ca at 2.26 Å, 2 Na at 2.28–2.37 Å
O ×4; neighbours 1 Si at 1.58 Å, 2 Na at 2.26–2.44 Å, 1 Ca at 2.28 Å
O ×4; neighbours 2 Si at 1.65 Å, 2 Na at 2.43–2.91 Å, 1 Ca at 2.51 Å
O ×4; neighbours 2 Si at 1.63–1.65 Å, 3 Na at 2.42–2.85 Å
O ×4; neighbours 2 Si at 1.65 Å, 1 Ca at 2.49 Å, 2 Na at 2.49–2.87 Å
O ×4; neighbours 2 Si at 1.63 Å
O ×2; neighbours 2 Si at 1.63 Å
O ×4; neighbours 1 Si at 1.60 Å, 2 Ca at 2.33–2.35 Å, 1 Na at 2.48 Å
O ×4; neighbours 1 Si at 1.62 Å, 3 Ca at 2.34–2.40 Å
O ×4; neighbours 1 Si at 1.60 Å, 2 Ca at 2.35 Å, 1 Na at 2.53 Å
O ×4; neighbours 2 Si at 1.63 Å, 2 Na at 2.59–2.69 Å, 1 Ca at 2.76 Å
O ×2; neighbours 2 Si at 1.64 Å, 2 Na at 2.61 Å, 1 Ca at 2.79 Å
O ×4; neighbours 1 Si at 1.59 Å, 1 Ca at 2.26 Å, 3 Na at 2.42–2.73 Å
O ×4; neighbours 1 Si at 1.59 Å, 1 Ca at 2.25 Å, 3 Na at 2.56–2.64 Å
O ×4; neighbours 1 Si at 1.58 Å, 1 Ca at 2.29 Å, 3 Na at 2.32–2.77 Å
O ×4; neighbours 1 Si at 1.60 Å, 2 Na at 2.30–2.36 Å, 1 Ca at 2.30 Å
O ×4; neighbours 1 Si at 1.60 Å, 1 Ca at 2.29 Å, 2 Na at 2.31 Å
O ×4; neighbours 1 Si at 1.61 Å, 2 Ca at 2.33 Å, 1 Na at 2.42 Å
O ×4; neighbours 1 Si at 1.60 Å, 3 Ca at 2.29–3.02 Å, 1 Na at 2.79 Å
O ×4; neighbours 1 Si at 1.60 Å, 2 Ca at 2.32–2.36 Å, 2 Na at 2.62–2.78 Å
O ×4; neighbours 1 Si at 1.60 Å, 3 Ca at 2.32–3.02 Å, 1 Na at 2.74 Å
Volume 206.1 Å³ per formula unit, formation energy -50.16 eV per formula unit

### C3H9ClN2O4S2
Space group P-1 (No. 2), 84 atoms in the conventional cell
Cell: a = 6.560 Å, b = 12.505 Å, c = 12.723 Å, α = 119.23 °, β = 98.17 °, γ = 93.15 °
H ×2; neighbours 1 C at 1.09 Å
H ×2; neighbours 1 C at 1.09 Å
H ×2; neighbours 1 C at 1.08 Å
H ×2; neighbours 1 C at 1.09 Å
H ×2; neighbours 1 C at 1.09 Å
H ×2; neighbours 1 C at 1.09 Å
H ×2; neighbours 1 C at 1.09 Å
H ×2; neighbours 1 C at 1.09 Å
H ×2; neighbours 1 C at 1.09 Å
H ×2; neighbours 1 C at 1.09 Å
H ×2; neighbours 1 C at 1.09 Å
H ×2; neighbours 1 C at 1.09 Å
H ×2; neighbours 1 C at 1.09 Å
H ×2; neighbours 1 C at 1.09 Å
H ×2; neighbours 1 C at 1.09 Å
H ×2; neighbours 1 C at 1.09 Å
H ×2; neighbours 1 C at 1.08 Å
H ×2; neighbours 1 C at 1.09 Å
C ×2; neighbours 3 H at 1.08 Å, 1 N at 1.49 Å
C ×2; neighbours 3 H at 1.09 Å, 1 N at 1.49 Å
C ×2; neighbours 3 H at 1.09 Å, 1 N at 1.50 Å
C ×2; neighbours 3 H at 1.09 Å, 1 N at 1.50 Å
C ×2; neighbours 3 H at 1.09 Å, 1 N at 1.49 Å
C ×2; neighbours 3 H at 1.08 Å, 1 N at 1.49 Å
S ×2; neighbours 2 O at 1.42 Å, 2 N at 1.57–1.81 Å
S ×2; neighbours 2 O at 1.42 Å, 2 N at 1.56–1.82 Å
S ×2; neighbours 2 O at 1.42 Å, 1 N at 1.58 Å, 1 Cl at 2.07 Å
S ×2; neighbours 2 O at 1.43 Å, 1 N at 1.58 Å, 1 Cl at 2.05 Å
N ×2; neighbours 2 S at 1.56 Å
N ×2; neighbours 3 C at 1.49 Å, 1 S at 1.82 Å
N ×2; neighbours 3 C at 1.49 Å, 1 S at 1.81 Å
N ×2; neighbours 2 S at 1.58 Å
Cl ×2; neighbours 1 S at 2.07 Å
Cl ×2; neighbours 1 S at 2.05 Å
O ×2; neighbours 1 S at 1.42 Å
O ×2; neighbours 1 S at 1.42 Å
O ×2; neighbours 1 S at 1.42 Å
O ×2; neighbours 1 S at 1.42 Å
O ×2; neighbours 1 S at 1.42 Å
O ×2; neighbours 1 S at 1.43 Å
O ×2; neighbours 1 S at 1.43 Å
O ×2; neighbours 1 S at 1.43 Å
Volume 223.0 Å³ per formula unit, formation energy -9.03 eV per formula unit

### KWCl6
Space group C2/c (No. 15), 32 atoms in the conventional cell
Cell: a = 11.480 Å, b = 6.166 Å, c = 11.616 Å, β = 101.06 °
K ×4; neighbours 12 Cl at 3.35–3.66 Å
W ×4; neighbours 6 Cl at 2.31–2.33 Å
Cl ×8; neighbours 1 W at 2.31 Å, 2 K at 3.43–3.66 Å
Cl ×8; neighbours 1 W at 2.33 Å, 2 K at 3.35–3.48 Å
Cl ×8; neighbours 1 W at 2.33 Å, 2 K at 3.35–3.44 Å
Volume 201.7 Å³ per formula unit, formation energy -10.40 eV per formula unit

### U6Mo4Al43
Space group P6_3/mcm (No. 193), 106 atoms in the conventional cell
Cell: a = 10.943 Å, c = 17.558 Å
U ×12; neighbours 15 Al at 3.04–3.43 Å, 1 U at 3.30 Å, 1 Mo at 3.56 Å
Al ×24; neighbours 7 Al at 2.67–3.02 Å, 1 Mo at 2.70 Å, 2 U at 3.04–3.30 Å
Al ×12; neighbours 2 Mo at 2.66 Å, 7 Al at 2.70–2.94 Å, 1 U at 3.43 Å
Al ×12; neighbours 9 Al at 2.71–2.98 Å, 1 Mo at 2.84 Å, 2 U at 3.17–3.20 Å
Al ×12; neighbours 1 Mo at 2.69 Å, 7 Al at 2.71–2.82 Å, 2 U at 3.08 Å
Al ×12; neighbours 8 Al at 2.71–3.02 Å, 4 U at 3.06–3.33 Å
Al ×8; neighbours 9 Al at 2.67–2.81 Å, 3 U at 3.23 Å
Al ×6; neighbours 2 Mo at 2.54 Å, 10 Al at 2.81–2.94 Å
Mo ×6; neighbours 10 Al at 2.54–2.70 Å, 2 U at 3.56 Å
Mo ×2; neighbours 12 Al at 2.66–2.84 Å
Volume 910.4 Å³ per formula unit, formation energy -14.08 eV per formula unit
Same arrangement of atoms: Tm6Ti4Al43, Lu6Mo4Al43, Tb6Ti4Al43, Lu6Ta4Al43